## Relaxed crystal structure (computed, ±0.7 kcal/mol per atom)

### KLiMg30O31
Space group Pmm2 (No. 25), 63 atoms in the conventional cell
Cell: a = 8.465 Å, b = 8.498 Å, c = 8.341 Å
K ×1 at 0.0000 0.0000 0.9357; neighbours 9 O at 2.35–3.29 Å
Li ×1 at 0.5000 0.0000 0.0123; neighbours 6 O at 1.94–2.31 Å
Mg ×1 at 0.0000 0.5000 0.0078; neighbours 6 O at 1.96–2.20 Å
Mg ×1 at 0.5000 0.5000 0.0039; neighbours 6 O at 2.03–2.13 Å
Mg ×1 at 0.0000 0.0000 0.4772; neighbours 5 O at 1.92–2.09 Å
Mg ×1 at 0.5000 0.0000 0.4970; neighbours 6 O at 1.96–2.20 Å
Mg ×1 at 0.0000 0.5000 0.4960; neighbours 6 O at 2.00–2.18 Å
Mg ×1 at 0.5000 0.5000 0.4998; neighbours 6 O at 2.04–2.13 Å
Mg ×4 at 0.7446 0.7523 0.0031; neighbours 6 O at 2.07–2.17 Å
Mg ×4 at 0.7508 0.7525 0.5009; neighbours 6 O at 2.07–2.15 Å
Mg ×2 at 0.7195 0.0000 0.7572; neighbours 5 O at 1.87–2.09 Å
Mg ×2 at 0.7459 0.5000 0.7531; neighbours 6 O at 2.06–2.18 Å
Mg ×2 at 0.7477 0.0000 0.2395; neighbours 6 O at 2.02–2.26 Å
Mg ×2 at 0.7489 0.5000 0.2509; neighbours 6 O at 2.09–2.13 Å
Mg ×2 at 0.0000 0.7226 0.7522; neighbours 5 O at 1.89–2.07 Å
Mg ×2 at 0.5000 0.7499 0.7547; neighbours 6 O at 2.04–2.18 Å
Mg ×2 at 0.0000 0.7535 0.2422; neighbours 6 O at 2.05–2.21 Å
Mg ×2 at 0.5000 0.7534 0.2483; neighbours 6 O at 2.08–2.15 Å
O ×1 at 0.5000 0.0000 0.7357; neighbours 5 Mg at 1.87–2.13 Å, 1 Li at 2.31 Å
O ×1 at 0.0000 0.5000 0.7444; neighbours 6 Mg at 1.89–2.20 Å
O ×1 at 0.5000 0.5000 0.7483; neighbours 6 Mg at 2.07–2.13 Å
O ×1 at 0.0000 0.0000 0.2475; neighbours 5 Mg at 1.92–2.14 Å, 1 K at 2.60 Å
O ×1 at 0.5000 0.0000 0.2615; neighbours 5 Mg at 1.96–2.10 Å, 1 Li at 2.08 Å
O ×1 at 0.0000 0.5000 0.2558; neighbours 6 Mg at 2.00–2.16 Å
O ×1 at 0.5000 0.5000 0.2547; neighbours 6 Mg at 2.04–2.15 Å
O ×4 at 0.7574 0.7568 0.7523; neighbours 6 Mg at 2.07–2.18 Å, 1 K at 3.29 Å
O ×4 at 0.7509 0.7507 0.2525; neighbours 6 Mg at 2.07–2.13 Å
O ×2 at 0.7291 0.0000 0.9980; neighbours 1 Li at 1.94 Å, 4 Mg at 2.01–2.11 Å, 1 K at 2.35 Å
O ×2 at 0.7485 0.5000 0.9999; neighbours 6 Mg at 2.06–2.14 Å
O ×2 at 0.7592 0.0000 0.5100; neighbours 6 Mg at 2.06–2.26 Å
O ×2 at 0.7515 0.5000 0.5039; neighbours 6 Mg at 2.08–2.15 Å
O ×2 at 0.0000 0.7299 0.9977; neighbours 5 Mg at 1.96–2.17 Å, 1 K at 2.35 Å
O ×2 at 0.5000 0.7385 0.9996; neighbours 5 Mg at 2.03–2.08 Å, 1 Li at 2.22 Å
O ×2 at 0.0000 0.7561 0.5077; neighbours 6 Mg at 2.06–2.21 Å
O ×2 at 0.5000 0.7495 0.5038; neighbours 6 Mg at 2.09–2.13 Å
Volume 600.0 Å³ per formula unit, formation energy -4320 kcal/mol


## Relaxed crystal structures (±0.03 eV per atom)

### Cs2AgBiBr6
Space group Fm-3m (No. 225), 40 atoms in the conventional cell
Cell: a = 11.179 Å
Cs ×8; neighbours 12 Br at 3.95 Å
Ag ×4; neighbours 6 Br at 2.77 Å
Bi ×4; neighbours 6 Br at 2.82 Å
Br ×24; neighbours 1 Ag at 2.77 Å, 1 Bi at 2.82 Å, 4 Cs at 3.95 Å
Volume 349.2 Å³ per formula unit, formation energy -12.55 eV per formula unit
Same arrangement of atoms: Cs2RbYI6, Rb2LiErCl6, Sr2ScVO6, K2HgYCl6

### BaYSnSbO6
Space group P-4n2 (No. 118), 20 atoms in the conventional cell
Cell: a = 5.835 Å, c = 8.390 Å
Ba ×2; neighbours 12 O at 2.77–3.16 Å
Y ×2; neighbours 6 O at 2.21 Å
Sn ×2; neighbours 8 O at 2.62–2.92 Å
Sb ×2; neighbours 6 O at 1.98 Å
O ×4; neighbours 1 Sb at 1.98 Å, 1 Y at 2.21 Å, 2 Sn at 2.92 Å, 2 Ba at 2.92 Å
O ×8; neighbours 1 Sb at 1.98 Å, 1 Y at 2.22 Å, 1 Sn at 2.62 Å, 2 Ba at 2.77–3.16 Å
Volume 142.8 Å³ per formula unit, formation energy -25.19 eV per formula unit
Same arrangement of atoms: SrCaEuSbO6, SrCaGdNbO6

### Li4Fe3Ti3Te2O16
Space group P1 (No. 1), 28 atoms in the conventional cell
Cell: a = 5.836 Å, b = 5.979 Å, c = 10.232 Å, α = 89.77 °, β = 89.97 °, γ = 60.88 °
Li ×1; neighbours 4 O at 1.96–2.07 Å
Li ×1; neighbours 4 O at 1.86–1.98 Å
Li ×1; neighbours 4 O at 1.88–2.06 Å
Li ×1; neighbours 4 O at 1.96–2.25 Å
Ti ×1; neighbours 6 O at 1.83–2.17 Å, 1 Ti at 2.90 Å
Ti ×1; neighbours 6 O at 1.84–2.16 Å, 1 Ti at 2.90 Å
Ti ×1; neighbours 6 O at 1.83–2.20 Å
Fe ×1; neighbours 6 O at 1.99–2.12 Å
Fe ×1; neighbours 6 O at 2.00–2.12 Å
Fe ×1; neighbours 6 O at 2.01–2.14 Å
Te ×1; neighbours 3 O at 1.93 Å
Te ×1; neighbours 3 O at 1.95 Å
O ×1; neighbours 1 Te at 1.94 Å, 1 Li at 2.06 Å, 1 Fe at 2.12 Å, 1 Ti at 2.19 Å
O ×1; neighbours 2 Ti at 1.94 Å, 1 Li at 1.98 Å
O ×1; neighbours 2 Ti at 1.98 Å, 1 Fe at 2.05 Å, 1 Li at 2.07 Å
O ×1; neighbours 1 Li at 1.88 Å, 1 Fe at 2.00 Å, 2 Ti at 2.01 Å
O ×1; neighbours 1 Li at 1.86 Å, 1 Ti at 1.92 Å, 2 Fe at 2.00 Å
O ×1; neighbours 1 Te at 1.93 Å, 1 Li at 2.05 Å, 1 Fe at 2.13 Å, 1 Ti at 2.20 Å
O ×1; neighbours 1 Ti at 1.83 Å, 1 Li at 1.96 Å, 1 Fe at 1.99 Å
O ×1; neighbours 1 Ti at 1.84 Å, 1 Li at 1.96 Å, 1 Fe at 1.99 Å
O ×1; neighbours 1 Li at 1.90 Å, 2 Ti at 1.91 Å
O ×1; neighbours 1 Te at 1.93 Å, 1 Li at 2.02 Å, 2 Fe at 2.12–2.14 Å
O ×1; neighbours 1 Ti at 1.85 Å, 1 Li at 1.96 Å, 1 Fe at 2.02 Å
O ×1; neighbours 1 Ti at 1.83 Å, 1 Li at 1.96 Å, 1 Fe at 2.04 Å
O ×1; neighbours 1 Ti at 1.98 Å, 2 Fe at 2.00–2.02 Å, 1 Li at 2.25 Å
O ×1; neighbours 1 Te at 1.95 Å, 1 Li at 1.97 Å, 1 Fe at 2.12 Å, 1 Ti at 2.17 Å
O ×1; neighbours 1 Te at 1.95 Å, 1 Li at 1.99 Å, 2 Fe at 2.11–2.13 Å
O ×1; neighbours 1 Te at 1.95 Å, 1 Li at 1.98 Å, 1 Fe at 2.12 Å, 1 Ti at 2.16 Å
Volume 311.9 Å³ per formula unit, formation energy -61.52 eV per formula unit